# Li2MgCl4 polymorphs (computed, ±5 kJ/mol)

1) Imma, 137.1 Å³ per formula unit, relative energy 0.0 kJ/mol
   Li: 4 Cl at 2.32–2.39 Å
   Li: 6 Cl at 2.51–2.56 Å
   Mg: 6 Cl at 2.45–2.51 Å
   Cl: 2 Li at 2.39–2.56 Å, 2 Mg at 2.51 Å
   Cl: 3 Li at 2.32–2.51 Å, 1 Mg at 2.45 Å

2) Pbam, 131.3 Å³ per formula unit, relative energy 9.5 kJ/mol
   Li: 6 Cl at 2.49–2.60 Å
   Mg: 6 Cl at 2.48–2.50 Å
   Cl: 2 Mg at 2.48 Å, 2 Li at 2.49–2.60 Å
   Cl: 1 Mg at 2.50 Å, 4 Li at 2.50–2.58 Å

* * *

# Li2MgCo13O28 polymorphs (±7 meV/atom)

a) P1, 440.1 Å³ per formula unit, energy above the lowest 0 meV/atom; a = 7.444 Å, b = 7.956 Å, c = 8.450 Å, α = 103.0 °, β = 105.1 °, γ = 106.0 °
   Li: 6 O at 1.96–2.15 Å
   Mg: 6 O at 2.00–2.04 Å
   Co: 6 O at 1.80–1.92 Å
   O: 2 to 3 Co at 1.80–1.92 Å, 0 to 1 Li at 1.96–2.15 Å, 0 to 1 Mg at 2.00–2.04 Å

b) P-1, 438.8 Å³ per formula unit, energy above the lowest 10 meV/atom; a = 7.442 Å, b = 7.964 Å, c = 8.426 Å, α = 102.8 °, β = 105.2 °, γ = 106.2 °
   Li: 6 O at 2.01–2.25 Å
   Mg: 6 O at 1.99–2.05 Å
   Co: 6 O at 1.82–1.90 Å
   O: 2 to 3 Co at 1.82–1.90 Å, 0 to 1 Li at 2.01–2.25 Å, 0 to 1 Mg at 1.99–2.05 Å